## Crystal structures (computed, machine-learned potential, ±1.2 kcal/mol per atom)

NaZrP2O8
Space group P-1 (No. 2), 12 atoms in the conventional cell
Cell: a = 5.089 Å, b = 5.174 Å, c = 6.679 Å, α = 89.72 °, β = 84.87 °, γ = 62.54 °
Na ×1; neighbours 6 O at 2.38–2.51 Å
Zr ×1; neighbours 6 O at 2.03–2.08 Å
P ×2; neighbours 4 O at 1.53–1.55 Å
O ×2; neighbours 1 P at 1.53 Å, 1 Zr at 2.03 Å
O ×2; neighbours 1 P at 1.53 Å, 1 Zr at 2.08 Å, 1 Na at 2.38 Å
O ×2; neighbours 1 P at 1.53 Å, 1 Zr at 2.08 Å, 1 Na at 2.51 Å
O ×2; neighbours 1 P at 1.55 Å, 1 Na at 2.50 Å
Volume 155.3 Å³ per formula unit, formation energy -737 kcal/mol

La5Pb4
Space group Pnma (No. 62), 36 atoms in the conventional cell
Cell: a = 8.493 Å, b = 16.235 Å, c = 8.607 Å
La ×8; neighbours 6 Pb at 3.20–3.39 Å, 10 La at 3.77–4.87 Å
La ×8; neighbours 7 Pb at 3.32–3.92 Å, 11 La at 3.90–4.91 Å
La ×4; neighbours 6 Pb at 3.26–3.47 Å, 8 La at 3.77–4.02 Å
Pb ×4; neighbours 1 Pb at 3.13 Å, 8 La at 3.27–3.56 Å
Pb ×4; neighbours 1 Pb at 3.13 Å, 8 La at 3.26–3.59 Å
Pb ×8; neighbours 8 La at 3.20–3.92 Å
Volume 296.7 Å³ per formula unit, formation energy -172 kcal/mol

Pb5Zr4TiO15
Space group P1 (No. 1), 50 atoms in the conventional cell
Cell: a = 5.788 Å, b = 5.829 Å, c = 23.905 Å, α = 83.16 °, β = 89.99 °, γ = 60.25 °
Zr ×1; neighbours 6 O at 2.02–2.20 Å
Zr ×1; neighbours 6 O at 2.03–2.17 Å
Zr ×1; neighbours 6 O at 2.02–2.16 Å
Zr ×1; neighbours 6 O at 2.01–2.23 Å
Zr ×1; neighbours 6 O at 2.01–2.22 Å
Zr ×1; neighbours 6 O at 2.03–2.16 Å
Zr ×1; neighbours 6 O at 2.03–2.16 Å
Zr ×1; neighbours 6 O at 2.03–2.16 Å
Ti ×1; neighbours 6 O at 1.87–2.11 Å
Ti ×1; neighbours 6 O at 1.88–2.10 Å
Pb ×1; neighbours 9 O at 2.41–3.08 Å
Pb ×1; neighbours 7 O at 2.41–3.05 Å
Pb ×1; neighbours 6 O at 2.44–2.73 Å
Pb ×1; neighbours 6 O at 2.42–2.87 Å
Pb ×1; neighbours 9 O at 2.41–3.07 Å
Pb ×1; neighbours 6 O at 2.43–2.75 Å
Pb ×1; neighbours 6 O at 2.43–2.75 Å
Pb ×1; neighbours 7 O at 2.42–2.97 Å
Pb ×1; neighbours 9 O at 2.44–3.08 Å
Pb ×1; neighbours 8 O at 2.46–3.08 Å
O ×1; neighbours 1 Zr at 2.02 Å, 1 Ti at 2.09 Å, 3 Pb at 2.47–3.08 Å
O ×1; neighbours 2 Zr at 2.03–2.16 Å, 2 Pb at 2.50–2.70 Å
O ×1; neighbours 2 Zr at 2.04–2.16 Å, 2 Pb at 2.47–2.70 Å
O ×1; neighbours 2 Zr at 2.01–2.16 Å, 2 Pb at 2.43–2.78 Å
O ×1; neighbours 1 Zr at 2.01 Å, 1 Ti at 2.10 Å, 3 Pb at 2.42–3.08 Å
O ×1; neighbours 2 Zr at 2.02–2.16 Å, 2 Pb at 2.46–2.75 Å
O ×1; neighbours 2 Zr at 2.04–2.15 Å, 2 Pb at 2.46–2.70 Å
O ×1; neighbours 2 Zr at 2.02–2.15 Å, 2 Pb at 2.46–2.79 Å
O ×1; neighbours 1 Zr at 2.03 Å, 1 Ti at 2.07 Å, 3 Pb at 2.41–2.97 Å
O ×1; neighbours 1 Zr at 2.03 Å, 1 Ti at 2.10 Å, 3 Pb at 2.41–3.01 Å
O ×1; neighbours 2 Zr at 2.02–2.15 Å, 2 Pb at 2.41–2.79 Å
O ×1; neighbours 2 Zr at 2.04–2.15 Å, 2 Pb at 2.44–2.72 Å
O ×1; neighbours 2 Zr at 2.04–2.15 Å, 2 Pb at 2.42–2.75 Å
O ×1; neighbours 1 Zr at 2.03 Å, 1 Ti at 2.11 Å, 3 Pb at 2.43–2.99 Å
O ×1; neighbours 1 Zr at 2.02 Å, 1 Ti at 2.10 Å, 3 Pb at 2.42–2.94 Å
O ×1; neighbours 1 Ti at 1.88 Å, 1 Zr at 2.20 Å, 3 Pb at 2.46–3.05 Å
O ×1; neighbours 2 Zr at 2.03–2.15 Å, 2 Pb at 2.43–2.75 Å
O ×1; neighbours 2 Zr at 2.03–2.16 Å, 2 Pb at 2.43–2.73 Å
O ×1; neighbours 2 Zr at 2.04–2.15 Å, 3 Pb at 2.45–3.04 Å
O ×1; neighbours 1 Ti at 1.90 Å, 1 Zr at 2.20 Å, 3 Pb at 2.46–2.94 Å
O ×1; neighbours 1 Ti at 1.90 Å, 1 Zr at 2.20 Å, 3 Pb at 2.49–3.08 Å
O ×1; neighbours 2 Zr at 2.03–2.15 Å, 2 Pb at 2.47–2.72 Å
O ×1; neighbours 2 Zr at 2.03–2.15 Å, 2 Pb at 2.46–2.72 Å
O ×1; neighbours 2 Zr at 2.03–2.15 Å, 2 Pb at 2.42–2.72 Å
O ×1; neighbours 1 Ti at 1.89 Å, 1 Zr at 2.21 Å, 3 Pb at 2.49–3.06 Å
O ×1; neighbours 2 Zr at 2.04–2.16 Å, 2 Pb at 2.46–2.75 Å
O ×1; neighbours 2 Zr at 2.04–2.17 Å, 2 Pb at 2.46–2.71 Å
O ×1; neighbours 2 Zr at 2.03–2.16 Å, 2 Pb at 2.48–2.70 Å
O ×1; neighbours 1 Ti at 1.87 Å, 1 Zr at 2.23 Å, 3 Pb at 2.45–3.07 Å
O ×1; neighbours 1 Ti at 1.89 Å, 1 Zr at 2.22 Å, 3 Pb at 2.44–3.05 Å
Volume 346.8 Å³ per formula unit, formation energy -1519 kcal/mol

EuAuAl
Space group Pnma (No. 62), 12 atoms in the conventional cell
Cell: a = 7.507 Å, b = 4.620 Å, c = 7.708 Å
Eu ×4; neighbours 6 Au at 3.10–3.68 Å, 6 Al at 3.19–3.50 Å, 6 Eu at 3.62–4.62 Å
Al ×4; neighbours 4 Au at 2.68–2.72 Å, 6 Eu at 3.19–3.50 Å
Au ×4; neighbours 4 Al at 2.68–2.72 Å, 6 Eu at 3.10–3.68 Å
Volume 66.8 Å³ per formula unit, formation energy -45 kcal/mol

MnCoSb
Space group F-43m (No. 216), 12 atoms in the conventional cell
Cell: a = 5.907 Å
Mn ×4; neighbours 4 Sb at 2.56 Å, 4 Co at 2.56 Å
Co ×4; neighbours 4 Mn at 2.56 Å, 6 Sb at 2.95 Å
Sb ×4; neighbours 4 Mn at 2.56 Å, 6 Co at 2.95 Å
Volume 51.5 Å³ per formula unit, formation energy 10 kcal/mol

PmP3
Space group Pm (No. 6), 4 atoms in the conventional cell
Cell: a = 4.065 Å, b = 3.691 Å, c = 5.587 Å, β = 110.40 °
Pm ×1; neighbours 11 P at 2.86–3.72 Å, 4 Pm at 3.69–4.06 Å
P ×1; neighbours 2 P at 2.32 Å, 3 Pm at 2.98–3.07 Å
P ×1; neighbours 3 P at 2.17–2.32 Å, 4 Pm at 3.05–3.72 Å
P ×1; neighbours 1 P at 2.17 Å, 4 Pm at 2.86 Å
Volume 78.6 Å³ per formula unit, formation energy -79 kcal/mol

Sm2O3
Space group Ia-3 (No. 206), 80 atoms in the conventional cell
Cell: a = 10.863 Å
Sm ×8; neighbours 6 O at 2.34 Å
Sm ×24; neighbours 6 O at 2.30–2.39 Å
O ×48; neighbours 4 Sm at 2.30–2.39 Å
Volume 80.1 Å³ per formula unit, formation energy -434 kcal/mol

ZnNiVP2O9
Space group Pnma (No. 62), 56 atoms in the conventional cell
Cell: a = 13.892 Å, b = 6.156 Å, c = 7.292 Å
V ×4; neighbours 6 O at 1.68–2.06 Å
Zn ×4; neighbours 5 O at 2.03–2.25 Å
Ni ×4; neighbours 6 O at 1.98–2.08 Å
P ×4; neighbours 4 O at 1.50–1.53 Å
P ×4; neighbours 4 O at 1.53–1.56 Å
O ×8; neighbours 1 P at 1.55 Å, 1 Ni at 2.08 Å, 1 Zn at 2.16 Å
O ×4; neighbours 1 P at 1.52 Å, 2 Ni at 1.98 Å
O ×4; neighbours 1 V at 1.68 Å, 2 Ni at 2.06 Å
O ×4; neighbours 1 P at 1.56 Å, 1 Zn at 2.03 Å, 1 V at 2.06 Å
O ×8; neighbours 1 P at 1.53 Å, 1 V at 1.95 Å, 1 Zn at 2.25 Å
O ×4; neighbours 1 P at 1.53 Å, 1 V at 2.03 Å
O ×4; neighbours 1 P at 1.50 Å, 1 V at 1.89 Å
Volume 155.9 Å³ per formula unit, formation energy -735 kcal/mol